# Relaxed crystal structures (computed, machine-learned potential, ±0.05 eV per atom)

### Li4Ni3TiO8
Space group P1 (No. 1), 32 atoms in the conventional cell
Cell: a = 5.777 Å, b = 5.799 Å, c = 9.962 Å, α = 73.35 °, β = 89.50 °, γ = 60.39 °
Li ×1 at 0.2627 0.5009 0.7499; neighbours 6 O at 2.08–2.18 Å
Li ×1 at 0.7347 0.5013 0.2500; neighbours 6 O at 2.08–2.22 Å
Li ×1 at 0.9991 0.5027 0.0042; neighbours 6 O at 1.99–2.23 Å
Li ×1 at 0.5005 0.4964 0.4974; neighbours 6 O at 1.99–2.27 Å
Li ×1 at 0.4932 0.5183 0.9953; neighbours 6 O at 2.01–2.30 Å
Li ×1 at 0.0111 0.4842 0.5028; neighbours 6 O at 2.02–2.19 Å
Li ×1 at 0.7558 0.5004 0.7490; neighbours 6 O at 2.00–2.24 Å
Li ×1 at 0.2531 0.4944 0.2521; neighbours 6 O at 2.00–2.28 Å
Ti ×1 at 0.5248 0.9747 0.5000; neighbours 6 O at 1.89–2.08 Å
Ti ×1 at 0.9747 0.0260 0.9990; neighbours 6 O at 1.88–2.03 Å
Ni ×1 at 0.7545 0.0016 0.7500; neighbours 6 O at 2.02–2.08 Å
Ni ×1 at 0.2440 0.9970 0.2507; neighbours 6 O at 1.89–2.11 Å
Ni ×1 at 0.0120 0.9918 0.4995; neighbours 6 O at 1.89–2.12 Å
Ni ×1 at 0.2562 0.9978 0.7494; neighbours 6 O at 1.90–2.11 Å
Ni ×1 at 0.7431 0.0014 0.2499; neighbours 6 O at 2.03–2.07 Å
Ni ×1 at 0.4869 0.0089 0.9997; neighbours 6 O at 1.88–2.12 Å
O ×1 at 0.9213 0.2026 0.6247; neighbours 3 Ni at 1.89–2.03 Å, 3 Li at 2.02–2.27 Å
O ×1 at 0.3720 0.2130 0.1303; neighbours 3 Ni at 1.90–2.03 Å, 3 Li at 2.07–2.30 Å
O ×1 at 0.1132 0.7847 0.3717; neighbours 3 Ni at 1.89–2.03 Å, 3 Li at 2.13–2.19 Å
O ×1 at 0.5910 0.7975 0.8746; neighbours 3 Ni at 1.88–2.02 Å, 3 Li at 2.04–2.24 Å
O ×1 at 0.6411 0.2521 0.8772; neighbours 1 Ti at 1.88 Å, 3 Li at 2.00–2.09 Å, 2 Ni at 2.06–2.12 Å
O ×1 at 0.1433 0.2103 0.3784; neighbours 2 Ni at 1.91 Å, 1 Ti at 2.08 Å, 3 Li at 2.13–2.22 Å
O ×1 at 0.3357 0.7756 0.1300; neighbours 2 Ni at 1.89–2.10 Å, 3 Li at 2.00–2.15 Å, 1 Ti at 2.03 Å
O ×1 at 0.8806 0.7637 0.6142; neighbours 2 Ni at 1.93–2.08 Å, 1 Ti at 1.94 Å, 3 Li at 2.06–2.14 Å
O ×1 at 0.8450 0.7816 0.1072; neighbours 2 Ni at 1.92–2.07 Å, 1 Ti at 1.97 Å, 3 Li at 1.99–2.28 Å
O ×1 at 0.3992 0.7464 0.6212; neighbours 1 Ti at 1.94 Å, 3 Li at 2.00–2.08 Å, 2 Ni at 2.07–2.10 Å
O ×1 at 0.1359 0.2393 0.8872; neighbours 2 Ni at 1.91–2.11 Å, 1 Ti at 1.99 Å, 3 Li at 2.03–2.15 Å
O ×1 at 0.6144 0.2371 0.3835; neighbours 1 Ti at 1.92 Å, 3 Li at 1.99–2.11 Å, 2 Ni at 2.05–2.12 Å
O ×1 at 0.3797 0.2160 0.6267; neighbours 2 Ni at 1.90–2.06 Å, 1 Ti at 2.02 Å, 3 Li at 2.04–2.18 Å
O ×1 at 0.8660 0.2493 0.1198; neighbours 1 Ti at 1.90 Å, 2 Ni at 2.04–2.10 Å, 3 Li at 2.05–2.09 Å
O ×1 at 0.6266 0.7497 0.3804; neighbours 1 Ti at 1.89 Å, 3 Li at 2.03–2.09 Å, 2 Ni at 2.03–2.11 Å
O ×1 at 0.1284 0.7833 0.8739; neighbours 2 Ni at 1.91–2.06 Å, 3 Li at 2.01–2.21 Å, 1 Ti at 2.02 Å
Volume 137.2 Å³ per formula unit, formation energy -31.95 eV per formula unit

### GdBi2ClO4
Space group P4/mmm (No. 123), 8 atoms in the conventional cell
Cell: a = 3.859 Å, c = 8.855 Å
Gd ×1 at 0.0000 0.0000 0.0000; neighbours 8 O at 2.39 Å
Bi ×2 at 0.5000 0.5000 0.2829; neighbours 4 O at 2.22 Å, 4 Cl at 3.34 Å
Cl ×1 at 0.0000 0.0000 0.5000; neighbours 8 Bi at 3.34 Å
O ×4 at 0.5000 0.0000 0.8414; neighbours 2 Bi at 2.22 Å, 2 Gd at 2.39 Å
Volume 131.9 Å³ per formula unit, formation energy -17.32 eV per formula unit
Same arrangement of atoms: YbBi2ClO4, TmBi2ClO4, CeBi2SeO4, HoBi2ClO4

### CoSi
Space group P2_13 (No. 198), 8 atoms in the conventional cell
Cell: a = 4.416 Å
Co ×4 at 0.8555 0.6445 0.3555; neighbours 7 Si at 2.30–2.43 Å, 6 Co at 2.72 Å
Si ×4 at 0.1566 0.3434 0.6566; neighbours 7 Co at 2.30–2.43 Å
Volume 21.5 Å³ per formula unit, formation energy -1.08 eV per formula unit
Same arrangement of atoms: FeGe, CrSi, ZrSb, RhSi

### NaTi3P3O13
Space group P2_1/m (No. 11), 40 atoms in the conventional cell
Cell: a = 7.487 Å, b = 6.367 Å, c = 10.377 Å, β = 99.69 °
Na ×2 at 0.1634 0.2500 0.1996; neighbours 7 O at 2.50–2.65 Å
Ti ×2 at 0.8591 0.7500 0.1949; neighbours 6 O at 1.78–2.15 Å
Ti ×2 at 0.2901 0.7500 0.4429; neighbours 5 O at 1.86–2.04 Å
Ti ×2 at 0.5000 0.0000 0.0000; neighbours 6 O at 1.98–2.09 Å
P ×2 at 0.7297 0.7500 0.4835; neighbours 4 O at 1.52–1.55 Å
P ×2 at 0.2376 0.7500 0.7687; neighbours 4 O at 1.50–1.57 Å
P ×2 at 0.8120 0.2500 0.8836; neighbours 4 O at 1.53 Å
O ×2 at 0.8515 0.2500 0.7427; neighbours 1 P at 1.54 Å, 2 Ti at 2.04–2.15 Å
O ×4 at 0.2320 0.0579 0.4296; neighbours 1 P at 1.52 Å, 1 Ti at 2.01 Å, 1 Na at 2.65 Å
O ×2 at 0.2883 0.7500 0.6348; neighbours 1 P at 1.50 Å, 1 Ti at 1.99 Å
O ×4 at 0.7062 0.0526 0.9075; neighbours 1 P at 1.53 Å, 1 Ti at 1.98 Å, 1 Na at 2.50 Å
O ×2 at 0.1513 0.2500 0.6232; neighbours 1 P at 1.53 Å, 1 Ti at 1.90 Å
O ×2 at 0.3638 0.2500 0.8972; neighbours 3 Ti at 1.78–2.08 Å
O ×2 at 0.5290 0.7500 0.4146; neighbours 1 P at 1.55 Å, 1 Ti at 1.86 Å
O ×4 at 0.1262 0.5582 0.7953; neighbours 1 P at 1.53 Å, 1 Ti at 1.97 Å, 1 Na at 2.50 Å
O ×2 at 0.0075 0.2500 0.9581; neighbours 1 P at 1.54 Å, 1 Ti at 2.01 Å, 1 Na at 2.58 Å
O ×2 at 0.5855 0.2500 0.1257; neighbours 1 P at 1.57 Å, 2 Ti at 2.09 Å
Volume 243.8 Å³ per formula unit, formation energy -57.00 eV per formula unit